## Reactions of solids, 0 K (computed)

3 ZnS + 2 YBr3 -> 3 ZnBr2 + Y2S3   137 ± 30 kJ/mol
2 LiBr + SrTe -> Li2Te + SrBr2   22 ± 17 kJ/mol
3 CdS + Lu2Se3 -> 3 CdSe + Lu2S3   -78 ± 30 kJ/mol

---

2 ZnS + ZrSe2 ⟶ 2 ZnSe + ZrS2
Formation energies (kJ/mol): ZnS -202; ZrSe2 -440; ZnSe -178; ZrS2 -504.
ΔE = 2×(-178) + 1×(-504) − 2×(-202) − 1×(-440) = -16 ± 20 kJ/mol

BeTe + CaO ⟶ BeO + CaTe
Formation energies (kJ/mol): BeTe -107.8; CaO -635.3; BeO -610.8; CaTe -365.5.
ΔE = 1×(-610.8) + 1×(-365.5) − 1×(-107.8) − 1×(-635.3) ≈ -233 ± 12 kJ/mol

3 ZnSe + 2 LuBr3 ⟶ 3 ZnBr2 + Lu2Se3
Formation energies (kJ/mol): ZnSe -178; LuBr3 -768; ZnBr2 -320; Lu2Se3 -1023.
ΔE = 3×(-320) + 1×(-1023) − 3×(-178) − 2×(-768) = 87 ± 40 kJ/mol

3 BaF2 + Y2O3 ⟶ 3 BaO + 2 YF3
Formation energies (kJ/mol): BaF2 -1214; Y2O3 -1924; BaO -553; YF3 -1734.
ΔE = 3×(-553) + 2×(-1734) − 3×(-1214) − 1×(-1924) = 439 ± 20 kJ/mol

6 NaF + Al2O3 ⟶ 3 Na2O + 2 AlF3
Formation energies (kJ/mol): NaF -576.30; Al2O3 -1684.88; Na2O -413.97; AlF3 -1515.07.
ΔE = 3×(-413.97) + 2×(-1515.07) − 6×(-576.30) − 1×(-1684.88) ≈ 871 ± 30 kJ/mol

Sr3N2 + 2 YBr3 ⟶ 3 SrBr2 + 2 YN
Formation energies (kJ/mol): Sr3N2 -286; YBr3 -834; SrBr2 -710; YN -372.
ΔE = 3×(-710) + 2×(-372) − 1×(-286) − 2×(-834) = -920 ± 40 kJ/mol